Crystal structures (computed, from a machine-learned potential, ±0.05 eV per atom)

### Na2In4Si3Ge4S9O48
Space group P1 (No. 1), 210 atoms in the conventional cell
Cell: a = 8.307 Å, b = 14.226 Å, c = 22.455 Å, α = 90.40 °, β = 91.86 °, γ = 90.18 °
Na: neighbours 6 to 8 O at 2.22–3.03 Å
In: neighbours 6 O at 1.94–2.34 Å
Si: neighbours 4 O at 1.57–1.69 Å
Ge: neighbours 4 to 6 O at 1.69–2.18 Å
S: neighbours 4 O at 1.42–1.53 Å
O: neighbours 0 to 1 Si at 1.57–1.69 Å, 0 to 1 In at 1.94–2.34 Å, 0 to 1 Na at 2.22–3.03 Å, 0 to 1 Ge at 1.69–2.18 Å, 0 to 1 S at 1.42–1.53 Å
Volume 884.1 Å³ per formula unit, formation energy −128.48 eV per formula unit

### KrSbF7
Space group P2_1/c (No. 14), 36 atoms in the conventional cell
Cell: a = 5.209 Å, b = 10.486 Å, c = 10.707 Å, β = 95.13 °
Sb ×4 at 0.4017 0.9874 0.7275; neighbours 6 F at 1.86–1.98 Å
Kr ×4 at 0.0212 0.2334 0.5250; neighbours 2 F at 1.77–2.12 Å
F ×4 at 0.5075 0.8639 0.6175; neighbours 1 Sb at 1.87 Å
F ×4 at 0.6695 0.0943 0.6887; neighbours 1 Sb at 1.87 Å
F ×4 at 0.8636 0.1233 0.9774; neighbours 1 Kr at 1.77 Å
F ×4 at 0.1982 0.4427 0.0784; neighbours 1 Sb at 1.98 Å, 1 Kr at 2.12 Å
F ×4 at 0.5890 0.5820 0.3675; neighbours 1 Sb at 1.86 Å
F ×4 at 0.1138 0.6143 0.2495; neighbours 1 Sb at 1.87 Å
F ×4 at 0.2643 0.3812 0.3178; neighbours 1 Sb at 1.86 Å
Volume 145.6 Å³ per formula unit, formation energy −14.23 eV per formula unit

### KBC4NF9
Space group Pnma (No. 62), 64 atoms in the conventional cell
Cell: a = 9.602 Å, b = 10.436 Å, c = 9.186 Å
K ×4 at 0.2167 0.2500 0.4896; neighbours 9 F at 2.69–2.95 Å, 1 N at 2.73 Å
B ×4 at 0.7145 0.7500 0.9809; neighbours 4 C at 1.58–1.63 Å
C ×4 at 0.8790 0.7500 0.9851; neighbours 1 N at 1.16 Å, 1 B at 1.58 Å
C ×8 at 0.1628 0.8778 0.6054; neighbours 3 F at 1.35 Å, 1 B at 1.63 Å
C ×4 at 0.8445 0.2500 0.6471; neighbours 3 F at 1.35 Å, 1 B at 1.63 Å
N ×4 at 0.9993 0.7500 0.9867; neighbours 1 C at 1.16 Å, 1 K at 2.73 Å
F ×8 at 0.1969 0.6473 0.2749; neighbours 1 C at 1.35 Å, 1 K at 2.95 Å
F ×8 at 0.2962 0.0126 0.0399; neighbours 1 C at 1.35 Å, 1 K at 2.78 Å
F ×8 at 0.5228 0.8869 0.8814; neighbours 1 C at 1.35 Å, 1 K at 2.88 Å
F ×8 at 0.2132 0.8847 0.7426; neighbours 1 C at 1.35 Å, 1 K at 2.75 Å
F ×4 at 0.4859 0.2500 0.8454; neighbours 1 C at 1.36 Å, 1 K at 2.69 Å
Volume 230.1 Å³ per formula unit, formation energy −24.56 eV per formula unit

### Cu2Ti3NbP6O24
Space group P1 (No. 1), 36 atoms in the conventional cell
Cell: a = 8.608 Å, b = 8.617 Å, c = 8.668 Å, α = 60.41 °, β = 89.99 °, γ = 60.04 °
Ti ×1 at 0.8570 0.2962 0.5706; neighbours 6 O at 1.87–2.00 Å
Ti ×1 at 0.6303 0.7226 0.9241; neighbours 6 O at 1.87–2.03 Å
Ti ×1 at 0.3532 0.2873 0.0773; neighbours 6 O at 1.99–2.08 Å
Nb ×1 at 0.1418 0.7213 0.4253; neighbours 6 O at 1.92–2.05 Å
Cu ×1 at 0.9581 0.9240 0.9729; neighbours 3 O at 2.00–2.22 Å
Cu ×1 at 0.6274 0.9601 0.4969; neighbours 2 O at 1.94 Å
P ×1 at 0.5376 0.2103 0.7532; neighbours 4 O at 1.50–1.55 Å
P ×1 at 0.2473 0.7902 0.7602; neighbours 4 O at 1.50–1.56 Å
P ×1 at 0.0322 0.5009 0.2489; neighbours 4 O at 1.49–1.58 Å
P ×1 at 0.7500 0.2240 0.2455; neighbours 4 O at 1.51–1.55 Å
P ×1 at 0.4673 0.7858 0.2527; neighbours 4 O at 1.50–1.55 Å
P ×1 at 0.9577 0.4989 0.7552; neighbours 4 O at 1.49–1.56 Å
O ×1 at 0.4962 0.7805 0.0807; neighbours 1 P at 1.53 Å, 1 Ti at 1.87 Å
O ×1 at 0.8608 0.6325 0.0777; neighbours 1 P at 1.53 Å, 1 Ti at 1.94 Å
O ×1 at 0.7275 0.1818 0.7385; neighbours 1 P at 1.54 Å, 1 Ti at 2.00 Å, 1 Cu at 2.04 Å
O ×1 at 0.7072 0.4237 0.0616; neighbours 1 P at 1.51 Å, 1 Ti at 1.94 Å
O ×1 at 0.3742 0.4247 0.5713; neighbours 1 P at 1.55 Å, 1 Nb at 1.96 Å
O ×1 at 0.5482 0.0227 0.7640; neighbours 1 P at 1.53 Å, 1 Ti at 1.94 Å
O ×1 at 0.0791 0.9926 0.7401; neighbours 1 P at 1.53 Å, 1 Ti at 1.97 Å, 1 Cu at 2.22 Å
O ×1 at 0.4192 0.7999 0.7589; neighbours 1 P at 1.52 Å, 1 Ti at 1.91 Å
O ×1 at 0.9929 0.3938 0.4303; neighbours 1 P at 1.52 Å, 1 Ti at 1.88 Å
O ×1 at 0.7722 0.6841 0.7442; neighbours 1 P at 1.55 Å, 1 Cu at 1.95 Å, 1 Ti at 2.03 Å
O ×1 at 0.0541 0.6757 0.2408; neighbours 1 P at 1.58 Å, 1 Cu at 2.00 Å, 1 Nb at 2.05 Å
O ×1 at 0.8111 0.2190 0.4130; neighbours 1 P at 1.52 Å, 1 Ti at 1.90 Å
O ×1 at 0.2007 0.7919 0.5850; neighbours 1 P at 1.56 Å, 1 Nb at 1.92 Å
O ×1 at 0.9166 0.3549 0.7380; neighbours 1 P at 1.52 Å, 1 Ti at 1.90 Å
O ×1 at 0.2135 0.3345 0.2507; neighbours 1 P at 1.49 Å, 1 Ti at 2.00 Å
O ×1 at 0.0056 0.6194 0.5792; neighbours 1 P at 1.56 Å, 1 Nb at 1.95 Å
O ×1 at 0.5824 0.2049 0.2572; neighbours 1 P at 1.53 Å, 1 Cu at 1.94 Å, 1 Ti at 2.08 Å
O ×1 at 0.9158 0.0195 0.2624; neighbours 1 P at 1.55 Å, 1 Nb at 1.95 Å
O ×1 at 0.4613 0.9666 0.2446; neighbours 1 P at 1.50 Å, 1 Ti at 2.02 Å
O ×1 at 0.6232 0.5688 0.4302; neighbours 1 P at 1.52 Å, 1 Ti at 1.87 Å
O ×1 at 0.2790 0.5933 0.9343; neighbours 1 P at 1.50 Å, 1 Ti at 2.00 Å
O ×1 at 0.2775 0.8105 0.2631; neighbours 1 P at 1.55 Å, 1 Nb at 1.94 Å
O ×1 at 0.1163 0.3662 0.9311; neighbours 1 P at 1.49 Å, 1 Ti at 2.00 Å
O ×1 at 0.5053 0.2170 0.9203; neighbours 1 P at 1.50 Å, 1 Ti at 1.99 Å
Volume 457.7 Å³ per formula unit, formation energy −92.95 eV per formula unit

### MgMo2W2Te4Se2S2
Space group Cm (No. 8), 26 atoms in the conventional cell
Cell: a = 5.832 Å, b = 3.367 Å, c = 39.875 Å, β = 92.82 °
Mg ×2 at 0.8880 0.0000 0.3831; neighbours 1 S at 2.63 Å, 1 Se at 2.89 Å
Te ×2 at 0.8284 0.5000 0.6966; neighbours 3 W at 2.69 Å
Te ×2 at 0.4445 0.0000 0.0523; neighbours 3 Mo at 2.69 Å
Te ×2 at 0.4758 0.0000 0.1456; neighbours 3 Mo at 2.69 Å
Te ×2 at 0.7969 0.5000 0.6030; neighbours 3 W at 2.69 Å
Mo ×2 at 0.7934 0.0000 0.0989; neighbours 6 Te at 2.69 Å, 6 Mo at 3.37 Å
Mo ×2 at 0.2563 0.0000 0.4865; neighbours 6 S at 2.45 Å
W ×2 at 0.5161 0.0000 0.2692; neighbours 6 Se at 2.54 Å
W ×2 at 0.9793 0.0000 0.6499; neighbours 6 Te at 2.69 Å, 6 W at 3.37 Å
Se ×2 at 0.8633 0.0000 0.3104; neighbours 3 W at 2.54 Å, 1 Mg at 2.89 Å
Se ×2 at 0.8356 0.0000 0.2280; neighbours 3 W at 2.54 Å
S ×2 at 0.9104 0.0000 0.4492; neighbours 3 Mo at 2.45 Å, 1 Mg at 2.63 Å
S ×2 at 0.9356 0.0000 0.5238; neighbours 3 Mo at 2.45 Å
Volume 391.0 Å³ per formula unit, formation energy −5.12 eV per formula unit

### W3Si2
Space group P4/mbm (No. 127), 10 atoms in the conventional cell
Cell: a = 6.563 Å, c = 3.305 Å
Si ×4 at 0.1335 0.6335 0.0000; neighbours 1 Si at 2.48 Å, 8 W at 2.52–2.56 Å
W ×2 at 0.5000 0.5000 0.0000; neighbours 4 Si at 2.56 Å, 10 W at 2.97–3.31 Å
W ×4 at 0.6610 0.1610 0.5000; neighbours 6 Si at 2.52–2.55 Å, 11 W at 2.97–3.48 Å
Volume 71.2 Å³ per formula unit, formation energy 0.24 eV per formula unit
Same arrangement of atoms: Yb3Ag2, Gd3Pd2, Mo3Si2, Hf3Ge2

### Li4B2O5
Space group P-1 (No. 2), 22 atoms in the conventional cell
Cell: a = 4.849 Å, b = 6.875 Å, c = 6.877 Å, α = 61.56 °, β = 69.92 °, γ = 73.85 °
Li ×2 at 0.9745 0.4253 0.2044; neighbours 4 O at 1.91–2.10 Å
Li ×2 at 0.5116 0.6868 0.9746; neighbours 4 O at 1.85–2.04 Å
Li ×2 at 0.7927 0.3291 0.6632; neighbours 4 O at 1.90–1.95 Å
Li ×2 at 0.0145 0.0305 0.3060; neighbours 5 O at 1.96–2.25 Å
B ×2 at 0.1138 0.1389 0.9168; neighbours 4 O at 1.39–1.55 Å
B ×2 at 0.5477 0.7249 0.5326; neighbours 3 O at 1.37–1.40 Å
O ×2 at 0.7397 0.2013 0.4846; neighbours 1 B at 1.37 Å, 4 Li at 1.93–2.01 Å
O ×2 at 0.7902 0.7709 0.3404; neighbours 2 B at 1.40–1.51 Å, 2 Li at 1.94–2.22 Å
O ×2 at 0.1329 0.2770 0.0066; neighbours 1 B at 1.39 Å, 4 Li at 1.86–1.96 Å
O ×2 at 0.6247 0.5863 0.7349; neighbours 1 B at 1.37 Å, 4 Li at 1.94–2.10 Å
O ×2 at 0.7920 0.1022 0.9629; neighbours 2 B at 1.47–1.55 Å, 3 Li at 1.85–2.25 Å
Volume 93.8 Å³ per formula unit, formation energy −27.64 eV per formula unit

### Li9Mn7O16
Space group P2/m (No. 10), 32 atoms in the conventional cell
Cell: a = 10.341 Å, b = 2.813 Å, c = 10.441 Å, β = 113.08 °
Li ×2 at 0.7558 0.5000 0.7422; neighbours 6 O at 2.08–2.22 Å
Li ×2 at 0.2434 0.5000 0.7483; neighbours 6 O at 1.97–2.15 Å
Li ×2 at 0.7457 0.0000 0.0038; neighbours 6 O at 2.06–2.42 Å
Li ×2 at 0.7617 0.0000 0.4915; neighbours 6 O at 2.11–2.30 Å
Li ×1 at 0.0000 0.5000 0.5000; neighbours 6 O at 2.04–2.15 Å
Mn ×2 at 0.0091 0.0000 0.7405; neighbours 6 O at 1.78–2.15 Å, 2 Mn at 2.81 Å
Mn ×2 at 0.5004 0.0000 0.7501; neighbours 6 O at 1.93–2.22 Å, 2 Mn at 2.81 Å
Mn ×1 at 0.0000 0.5000 0.0000; neighbours 6 O at 1.93–2.21 Å, 2 Mn at 2.81 Å
Mn ×1 at 0.5000 0.5000 0.0000; neighbours 6 O at 1.91–2.24 Å, 2 Mn at 2.81 Å
Mn ×1 at 0.5000 0.5000 0.5000; neighbours 6 O at 1.92–2.24 Å, 2 Mn at 2.81 Å
O ×2 at 0.8896 0.5000 0.6372; neighbours 2 Mn at 1.90 Å, 4 Li at 2.08–2.15 Å
O ×2 at 0.3817 0.5000 0.6393; neighbours 3 Mn at 1.93–2.24 Å, 3 Li at 2.11–2.15 Å
O ×2 at 0.8962 0.0000 0.8754; neighbours 3 Mn at 1.93–2.15 Å, 3 Li at 2.11–2.42 Å
O ×2 at 0.3843 0.0000 0.8894; neighbours 3 Mn at 1.91–2.22 Å, 3 Li at 2.06–2.14 Å
O ×2 at 0.8824 0.5000 0.1366; neighbours 3 Mn at 1.94–2.21 Å, 3 Li at 2.09 Å
O ×2 at 0.3810 0.5000 0.1385; neighbours 3 Mn at 1.93–2.24 Å, 3 Li at 2.09–2.22 Å
O ×2 at 0.8864 0.0000 0.3602; neighbours 1 Mn at 1.78 Å, 5 Li at 1.97–2.22 Å
O ×2 at 0.3829 0.0000 0.3887; neighbours 3 Mn at 1.92–2.22 Å, 3 Li at 2.09–2.30 Å
Volume 279.4 Å³ per formula unit, formation energy −69.50 eV per formula unit